Relaxed crystal structures (computed, ±0.7 kcal/mol per atom)

### Bi4O5
Space group Cc (No. 9), 36 atoms in the conventional cell
Cell: a = 11.181 Å, b = 11.192 Å, c = 5.418 Å, β = 102.79 °
Bi ×4 at 0.6100 0.8654 0.7407; neighbours 4 O at 2.19–2.57 Å
Bi ×4 at 0.8634 0.0992 0.7656; neighbours 5 O at 2.16–2.44 Å
Bi ×4 at 0.1398 0.9053 0.7356; neighbours 5 O at 2.11–2.57 Å
Bi ×4 at 0.4161 0.1476 0.7361; neighbours 4 O at 2.14–2.74 Å
O ×4 at 0.4932 0.7309 0.9904; neighbours 4 Bi at 2.21–2.57 Å
O ×4 at 0.4952 0.4842 0.0063; neighbours 4 Bi at 2.16–2.57 Å
O ×4 at 0.5186 0.0256 0.5580; neighbours 4 Bi at 2.14–2.69 Å
O ×4 at 0.7732 0.9225 0.5798; neighbours 3 Bi at 2.18–2.34 Å
O ×4 at 0.2200 0.9293 0.4204; neighbours 3 Bi at 2.11–2.74 Å
Volume 165.3 Å³ per formula unit, formation energy -195 kcal/mol

### Xe2AsBrOF12
Space group P2_1/c (No. 14), 68 atoms in the conventional cell
Cell: a = 5.839 Å, b = 13.850 Å, c = 15.444 Å, β = 111.68 °
As ×4 at 0.7185 0.2366 0.7087; neighbours 6 F at 1.72–1.75 Å
Xe ×4 at 0.0418 0.3378 0.5335; neighbours 2 F at 1.97–2.06 Å
Xe ×4 at 0.6852 0.5445 0.6958; neighbours 2 F at 1.96–2.07 Å
Br ×4 at 0.1784 0.4067 0.9085; neighbours 1 O at 1.55 Å, 2 F at 1.73 Å
O ×4 at 0.2499 0.4751 0.9940; neighbours 1 Br at 1.55 Å
F ×4 at 0.9943 0.2035 0.4719; neighbours 1 Xe at 2.06 Å
F ×4 at 0.0852 0.4649 0.5943; neighbours 1 Xe at 1.97 Å
F ×4 at 0.8389 0.4960 0.8319; neighbours 1 Xe at 2.07 Å
F ×4 at 0.5415 0.5905 0.5670; neighbours 1 Xe at 1.96 Å
F ×4 at 0.8125 0.1562 0.8005; neighbours 1 As at 1.72 Å
F ×4 at 0.9959 0.2996 0.7599; neighbours 1 As at 1.75 Å
F ×4 at 0.4472 0.1749 0.6570; neighbours 1 As at 1.72 Å
F ×4 at 0.8578 0.1676 0.6500; neighbours 1 As at 1.72 Å
F ×4 at 0.5872 0.3082 0.7684; neighbours 1 As at 1.72 Å
F ×4 at 0.6316 0.3195 0.6189; neighbours 1 As at 1.73 Å
F ×4 at 0.3029 0.4639 0.8365; neighbours 1 Br at 1.73 Å
F ×4 at 0.4222 0.3262 0.9414; neighbours 1 Br at 1.73 Å
Volume 290.2 Å³ per formula unit, formation energy -462 kcal/mol

### Tl2Ba2Mg2Cr3O10
Space group Cm (No. 8), 38 atoms in the conventional cell
Cell: a = 32.921 Å, b = 4.048 Å, c = 4.052 Å, β = 90.22 °
Ba ×2 at 0.7016 0.5000 0.3092; neighbours 9 O at 2.70–2.93 Å
Ba ×2 at 0.4902 0.0000 0.8092; neighbours 4 O at 2.46–3.50 Å
Mg ×2 at 0.3828 0.5000 0.8119; neighbours 5 O at 2.02–2.09 Å
Mg ×2 at 0.8157 0.5000 0.8100; neighbours 6 O at 1.95–2.25 Å
Tl ×2 at 0.6234 0.0000 0.8997; neighbours 4 O at 2.20–2.39 Å
Tl ×2 at 0.5561 0.5000 0.3125; neighbours 3 O at 2.25–2.42 Å
Cr ×2 at 0.3905 0.0000 0.3121; neighbours 6 O at 1.85–2.10 Å
Cr ×2 at 0.7518 0.0000 0.8064; neighbours 6 O at 1.88–2.22 Å
Cr ×2 at 0.8175 0.0000 0.3097; neighbours 6 O at 1.89–2.09 Å
O ×2 at 0.3841 0.0000 0.8120; neighbours 3 Mg at 2.02–2.25 Å, 2 Cr at 2.04 Å, 1 Ba at 3.50 Å
O ×2 at 0.4466 0.0000 0.3140; neighbours 1 Cr at 1.85 Å, 2 Ba at 2.46–2.50 Å
O ×2 at 0.3810 0.5000 0.3119; neighbours 2 Mg at 2.03 Å, 3 Cr at 2.05–2.09 Å
O ×2 at 0.5650 0.0000 0.6320; neighbours 3 Tl at 2.20–2.42 Å, 1 Ba at 2.57 Å
O ×2 at 0.8267 0.5000 0.3103; neighbours 3 Cr at 2.05–2.10 Å, 2 Mg at 2.06 Å
O ×2 at 0.7565 0.5000 0.8095; neighbours 1 Mg at 1.95 Å, 2 Cr at 2.03 Å, 2 Ba at 2.71 Å
O ×2 at 0.6947 0.0000 0.7904; neighbours 1 Cr at 1.88 Å, 1 Tl at 2.39 Å, 4 Ba at 2.82–2.93 Å
O ×2 at 0.7600 0.0000 0.3072; neighbours 3 Cr at 1.89–2.05 Å, 2 Ba at 2.79 Å
O ×2 at 0.6216 0.5000 0.1599; neighbours 3 Tl at 2.25–2.28 Å, 1 Ba at 2.70 Å
O ×2 at 0.8193 0.0000 0.8098; neighbours 3 Cr at 2.03–2.22 Å, 3 Mg at 2.03–2.09 Å
Volume 270.0 Å³ per formula unit, formation energy -953 kcal/mol


Relaxed crystal structures (±1.2 kcal/mol per atom)

MgGa5
Space group P-62m (No. 189), 6 atoms in the conventional cell
Cell: a = 5.115 Å, c = 4.870 Å
Mg ×1; neighbours 12 Ga at 2.95–2.98 Å
Ga ×3; neighbours 10 Ga at 2.95–2.97 Å, 2 Mg at 2.98 Å
Ga ×2; neighbours 9 Ga at 2.95–2.97 Å, 3 Mg at 2.95 Å
Volume 110.3 Å³ per formula unit, formation energy -2 kcal/mol

BaGa2Si2O8
Space group C2/c (No. 15), 104 atoms in the conventional cell
Cell: a = 13.435 Å, b = 13.193 Å, c = 8.708 Å, β = 100.81 °
Ba ×8; neighbours 10 O at 2.61–3.54 Å
Ga ×8; neighbours 4 O at 1.80–1.83 Å
Ga ×8; neighbours 4 O at 1.81–1.82 Å
Si ×8; neighbours 4 O at 1.61 Å
Si ×8; neighbours 4 O at 1.61–1.63 Å
O ×8; neighbours 1 Si at 1.62 Å, 1 Ga at 1.83 Å, 1 Ba at 2.90 Å
O ×8; neighbours 1 Si at 1.63 Å, 1 Ga at 1.81 Å, 1 Ba at 2.88 Å
O ×8; neighbours 1 Si at 1.62 Å, 1 Ga at 1.80 Å, 1 Ba at 3.06 Å
O ×8; neighbours 1 Si at 1.61 Å, 1 Ga at 1.82 Å, 1 Ba at 3.21 Å
O ×8; neighbours 1 Si at 1.61 Å, 1 Ga at 1.81 Å, 1 Ba at 2.93 Å
O ×8; neighbours 1 Si at 1.63 Å, 1 Ga at 1.83 Å, 2 Ba at 2.79–2.84 Å
O ×8; neighbours 1 Si at 1.63 Å, 1 Ga at 1.82 Å, 2 Ba at 2.61–3.54 Å
O ×8; neighbours 1 Si at 1.61 Å, 1 Ga at 1.81 Å, 1 Ba at 2.84 Å
Volume 189.5 Å³ per formula unit, formation energy -883 kcal/mol

NaCuSe
Space group P4/nmm (No. 129), 6 atoms in the conventional cell
Cell: a = 4.051 Å, c = 6.776 Å
Na ×2; neighbours 5 Se at 2.95 Å
Cu ×2; neighbours 4 Se at 2.54 Å
Se ×2; neighbours 4 Cu at 2.54 Å, 5 Na at 2.95 Å
Volume 55.6 Å³ per formula unit, formation energy -55 kcal/mol

BaBi12Mo4WO34
Space group P-1 (No. 2), 104 atoms in the conventional cell
Cell: a = 5.825 Å, b = 11.593 Å, c = 24.865 Å, α = 78.37 °, β = 89.54 °, γ = 88.98 °
Ba ×1; neighbours 10 O at 2.62–3.60 Å
Ba ×1; neighbours 10 O at 2.62–3.46 Å
Bi ×2; neighbours 7 O at 2.13–2.82 Å
Bi ×2; neighbours 5 O at 2.08–2.89 Å
Bi ×2; neighbours 6 O at 2.14–2.64 Å
Bi ×2; neighbours 5 O at 2.12–2.76 Å
Bi ×2; neighbours 6 O at 2.12–2.90 Å
Bi ×2; neighbours 7 O at 2.18–2.92 Å
Bi ×2; neighbours 6 O at 2.16–2.61 Å
Bi ×2; neighbours 7 O at 2.12–2.89 Å
Bi ×2; neighbours 6 O at 2.12–2.81 Å
Bi ×2; neighbours 6 O at 2.11–2.92 Å
Bi ×2; neighbours 6 O at 2.13–2.76 Å
Bi ×2; neighbours 5 O at 2.13–2.65 Å
Mo ×2; neighbours 4 O at 1.76–1.78 Å
Mo ×2; neighbours 4 O at 1.75–1.78 Å
Mo ×2; neighbours 5 O at 1.74–2.67 Å
Mo ×2; neighbours 4 O at 1.76–1.78 Å
W ×2; neighbours 4 O at 1.77 Å
O ×2; neighbours 1 Mo at 1.77 Å, 1 Ba at 2.62 Å, 1 Bi at 2.82 Å
O ×2; neighbours 1 Mo at 1.79 Å, 1 Ba at 2.62 Å, 1 Bi at 2.63 Å
O ×2; neighbours 1 Mo at 1.78 Å, 1 Bi at 2.69 Å, 1 Ba at 2.70 Å
O ×2; neighbours 3 Bi at 2.13–2.36 Å
O ×2; neighbours 4 Bi at 2.12–2.69 Å
O ×2; neighbours 3 Bi at 2.14–2.19 Å
O ×2; neighbours 3 Bi at 2.12–2.34 Å
O ×2; neighbours 1 Mo at 1.78 Å, 2 Bi at 2.61–2.71 Å
O ×2; neighbours 4 Bi at 2.14–2.89 Å
O ×2; neighbours 3 Bi at 2.11–2.24 Å
O ×2; neighbours 3 Bi at 2.15–2.20 Å
O ×2; neighbours 4 Bi at 2.16–2.81 Å
O ×2; neighbours 1 Mo at 1.77 Å, 1 Bi at 2.63 Å
O ×2; neighbours 1 W at 1.77 Å, 1 Bi at 2.63 Å, 1 Mo at 2.67 Å
O ×2; neighbours 1 Mo at 1.76 Å, 1 Bi at 2.57 Å
O ×2; neighbours 1 W at 1.77 Å, 1 Bi at 2.63 Å
O ×2; neighbours 3 Bi at 2.12–2.24 Å
O ×2; neighbours 1 Mo at 1.77 Å, 1 Ba at 2.72 Å, 1 Bi at 2.76 Å
O ×2; neighbours 1 Mo at 1.76 Å, 1 Bi at 2.55 Å
O ×2; neighbours 1 Mo at 1.74 Å, 2 Ba at 3.14–3.46 Å
O ×2; neighbours 1 Mo at 1.78 Å, 2 Bi at 2.69–2.92 Å, 1 Ba at 2.92 Å
O ×2; neighbours 1 Mo at 1.78 Å, 1 Bi at 2.46 Å
O ×2; neighbours 1 Mo at 1.75 Å, 2 Ba at 2.95–3.60 Å
O ×2; neighbours 3 Bi at 2.13–2.34 Å
O ×2; neighbours 1 Mo at 1.78 Å, 2 Bi at 2.64 Å
O ×2; neighbours 4 Bi at 2.13–2.61 Å
O ×2; neighbours 1 Mo at 1.78 Å, 1 Bi at 2.59 Å
O ×2; neighbours 1 Mo at 1.78 Å, 1 Bi at 2.76 Å, 1 Ba at 2.77 Å
O ×2; neighbours 1 W at 1.78 Å, 3 Bi at 2.77–2.89 Å
O ×2; neighbours 4 Bi at 2.13–2.86 Å
O ×2; neighbours 4 Bi at 2.08–2.92 Å
O ×2; neighbours 1 Mo at 1.77 Å, 2 Bi at 2.53–2.90 Å
O ×2; neighbours 3 Bi at 2.14–2.33 Å
O ×2; neighbours 1 W at 1.78 Å, 1 Bi at 2.47 Å
Volume 822.1 Å³ per formula unit, formation energy -2008 kcal/mol